Crystal structure (calculated, from a machine-learned potential, ±3 kJ/mol per atom)

### RbIO3
Space group P1 (No. 1), 5 atoms in the conventional cell
Cell: a = 4.682 Å, b = 5.262 Å, c = 5.644 Å, α = 104.30 °, β = 112.17 °, γ = 90.24 °
Rb ×1 at 0.5185 0.5287 0.2439; neighbours 7 O at 2.95–3.46 Å, 5 I at 3.67–3.88 Å
I ×1 at 0.8797 0.9474 0.9789; neighbours 5 Rb at 3.67–3.88 Å
O ×1 at 0.2580 0.1987 0.5957; neighbours 2 O at 1.32 Å, 2 Rb at 3.37–3.46 Å
O ×1 at 0.3480 0.0769 0.4050; neighbours 1 O at 1.32 Å, 2 Rb at 2.95–3.01 Å
O ×1 at 0.1875 0.4400 0.5847; neighbours 1 O at 1.32 Å, 3 Rb at 3.00–3.35 Å
Volume 124.1 Å³ per formula unit, formation energy -206 kJ/mol